# Relaxed crystal structures (computed, ±0.03 eV/atom)

### Ba3BBr3O3
Space group P-1 (No. 2), 40 atoms in the conventional cell
Cell: a = 9.237 Å, b = 9.248 Å, c = 12.853 Å, α = 98.80 °, β = 92.03 °, γ = 116.48 °
Ba ×2 at 0.9920 0.3570 0.1061
Ba ×2 at 0.4218 0.2439 0.0188
Ba ×2 at 0.4709 0.6179 0.2503
Ba ×2 at 0.0416 0.2707 0.4235
Ba ×2 at 0.4863 0.1635 0.3568
Ba ×2 at 0.9907 0.8252 0.2340
B ×2 at 0.2572 0.2626 0.2579
B ×2 at 0.7572 0.5754 0.0523
Br ×1 at 0.0000 0.0000 0.0000
Br ×1 at 0.5000 0.5000 0.5000
Br ×2 at 0.7352 0.0499 0.2125
Br ×2 at 0.8515 0.4774 0.3428
Br ×2 at 0.6861 0.1308 0.8955
Br ×2 at 0.7902 0.8805 0.4287
Br ×2 at 0.2873 0.7906 0.4122
O ×2 at 0.4054 0.3038 0.2189
O ×2 at 0.1907 0.1281 0.3066
O ×2 at 0.9043 0.5766 0.0769
O ×2 at 0.6967 0.6502 0.1279
O ×2 at 0.3227 0.4864 0.0491
O ×2 at 0.1858 0.3659 0.2605
Volume 241.1 Å³ per formula unit, formation energy -2.914 eV/atom

### MgCuBiW2O8
Space group P1 (No. 1), 13 atoms in the conventional cell
Cell: a = 5.242 Å, b = 6.101 Å, c = 6.171 Å, α = 107.55 °, β = 109.42 °, γ = 91.58 °
Mg ×1 at 0.8995 0.8434 0.6368
Cu ×1 at 0.1553 0.2351 0.1197
Bi ×1 at 0.5542 0.6973 0.0045
W ×1 at 0.8743 0.3529 0.5816
W ×1 at 0.3722 0.0569 0.5927
O ×1 at 0.6527 0.3740 0.7939
O ×1 at 0.1487 0.1722 0.8025
O ×1 at 0.6942 0.5051 0.3938
O ×1 at 0.1387 0.8045 0.4092
O ×1 at 0.1196 0.6411 0.8186
O ×1 at 0.6575 0.0319 0.4363
O ×1 at 0.1506 0.2600 0.4241
O ×1 at 0.6311 0.9053 0.8060
Volume 175.7 Å³ per formula unit, formation energy -1.820 eV/atom